## Relaxed crystal structures (calculated, ±3 kJ/mol per atom)

Sr2CuP2O8
Space group C2/m (No. 12), 26 atoms in the conventional cell
Cell: a = 11.470 Å, b = 5.065 Å, c = 6.531 Å, β = 106.51 °
Sr ×4 at 0.1717 0.0000 0.7166; neighbours 9 O at 2.46–2.86 Å
Cu ×2 at 0.5000 0.0000 0.0000; neighbours 4 O at 1.93 Å
P ×4 at 0.3569 0.5000 0.7911; neighbours 4 O at 1.51–1.55 Å
O ×8 at 0.1306 0.2451 0.0610; neighbours 1 P at 1.55 Å, 1 Cu at 1.93 Å, 2 Sr at 2.65–2.72 Å
O ×4 at 0.2282 0.5000 0.6382; neighbours 1 P at 1.53 Å, 3 Sr at 2.70–2.86 Å
O ×4 at 0.0490 0.0000 0.3306; neighbours 1 P at 1.51 Å, 2 Sr at 2.46–2.51 Å
Volume 181.9 Å³ per formula unit, formation energy -3529 kJ/mol

SrCu2P2O8
Space group Pccn (No. 56), 104 atoms in the conventional cell
Cell: a = 7.912 Å, b = 15.275 Å, c = 10.380 Å
Sr ×8 at 0.4750 0.6238 0.0864; neighbours 9 O at 2.44–3.02 Å
Cu ×8 at 0.5767 0.8305 0.9490; neighbours 5 O at 1.92–2.37 Å
Cu ×8 at 0.4097 0.5789 0.7102; neighbours 4 O at 1.91–1.98 Å
P ×4 at 0.7500 0.2500 0.6728; neighbours 4 O at 1.54 Å
P ×4 at 0.2500 0.2500 0.2949; neighbours 4 O at 1.53–1.55 Å
P ×8 at 0.2953 0.5089 0.4294; neighbours 4 O at 1.53–1.56 Å
O ×8 at 0.1494 0.9187 0.5247; neighbours 1 P at 1.55 Å, 2 Cu at 1.98–2.37 Å, 1 Sr at 2.73 Å
O ×8 at 0.2707 0.4214 0.4981; neighbours 1 P at 1.53 Å, 1 Cu at 1.92 Å, 1 Sr at 2.59 Å
O ×8 at 0.5857 0.0050 0.1861; neighbours 1 P at 1.53 Å, 1 Cu at 1.91 Å, 1 Sr at 3.02 Å
O ×8 at 0.0902 0.7582 0.9103; neighbours 1 P at 1.54 Å, 1 Cu at 1.93 Å, 1 Sr at 2.62 Å
O ×8 at 0.2592 0.6681 0.2414; neighbours 1 P at 1.54 Å, 1 Cu at 1.94 Å, 1 Sr at 2.44 Å
O ×8 at 0.1138 0.9664 0.8848; neighbours 1 P at 1.56 Å, 1 Cu at 1.95 Å, 2 Sr at 2.60–2.66 Å
O ×8 at 0.4034 0.2752 0.3794; neighbours 1 P at 1.55 Å, 1 Cu at 1.98 Å, 1 Sr at 2.53 Å
O ×8 at 0.8089 0.8297 0.2825; neighbours 1 P at 1.53 Å, 1 Cu at 1.95 Å, 1 Sr at 2.75 Å
Volume 156.8 Å³ per formula unit, formation energy -2897 kJ/mol

Sr3Cu3P4O16
Space group C2/c (No. 15), 104 atoms in the conventional cell
Cell: a = 18.025 Å, b = 4.893 Å, c = 17.263 Å, β = 117.24 °
Sr ×8 at 0.8475 0.6935 0.3611; neighbours 9 O at 2.49–2.93 Å
Sr ×4 at 0.0000 0.2791 0.7500; neighbours 6 O at 2.45–2.55 Å
Cu ×8 at 0.1006 0.2658 0.9699; neighbours 5 O at 1.95–2.19 Å
Cu ×4 at 0.2500 0.7500 0.0000; neighbours 4 O at 1.90–1.98 Å
P ×8 at 0.0179 0.1998 0.1017; neighbours 4 O at 1.52–1.56 Å
P ×8 at 0.2800 0.7552 0.6193; neighbours 4 O at 1.51–1.57 Å
O ×8 at 0.7494 0.9472 0.4047; neighbours 1 P at 1.54 Å, 1 Cu at 1.90 Å, 1 Sr at 2.54 Å
O ×8 at 0.0906 0.7832 0.5769; neighbours 1 P at 1.56 Å, 1 Cu at 1.95 Å, 2 Sr at 2.60–2.80 Å
O ×8 at 0.0643 0.6926 0.9693; neighbours 1 P at 1.52 Å, 1 Cu at 2.19 Å, 1 Sr at 2.62 Å
O ×8 at 0.7146 0.9294 0.0447; neighbours 1 P at 1.57 Å, 2 Cu at 1.98–2.02 Å, 1 Sr at 2.69 Å
O ×8 at 0.8649 0.2109 0.6214; neighbours 1 P at 1.53 Å, 1 Cu at 1.96 Å, 1 Sr at 2.45 Å
O ×8 at 0.9524 0.3481 0.3121; neighbours 1 P at 1.52 Å, 2 Sr at 2.46–2.93 Å
O ×8 at 0.0077 0.8874 0.1137; neighbours 1 P at 1.56 Å, 1 Cu at 1.97 Å, 2 Sr at 2.55–2.62 Å
O ×8 at 0.2811 0.6748 0.7042; neighbours 1 P at 1.51 Å, 2 Sr at 2.49–2.74 Å
Volume 338.4 Å³ per formula unit, formation energy -6437 kJ/mol

CuP2TeO8
Space group P-1 (No. 2), 24 atoms in the conventional cell
Cell: a = 5.134 Å, b = 7.434 Å, c = 7.878 Å, α = 83.77 °, β = 85.66 °, γ = 84.52 °
Cu ×2 at 0.1315 0.8859 0.2075; neighbours 4 O at 1.90–1.94 Å
Te ×2 at 0.6528 0.2957 0.2445; neighbours 4 O at 1.91–2.08 Å
P ×2 at 0.6983 0.6984 0.0580; neighbours 4 O at 1.49–1.59 Å
P ×2 at 0.1863 0.1884 0.4585; neighbours 4 O at 1.51–1.60 Å
O ×2 at 0.3318 0.3946 0.1061; neighbours 1 P at 1.56 Å, 1 Te at 2.08 Å
O ×2 at 0.4590 0.8224 0.0915; neighbours 1 P at 1.49 Å, 1 Cu at 1.90 Å
O ×2 at 0.9542 0.7874 0.0345; neighbours 1 P at 1.52 Å, 1 Cu at 1.94 Å
O ×2 at 0.7355 0.5424 0.2106; neighbours 1 P at 1.59 Å, 1 Te at 1.91 Å
O ×2 at 0.2829 0.0625 0.3232; neighbours 1 P at 1.52 Å, 1 Cu at 1.93 Å
O ×2 at 0.4078 0.3285 0.4378; neighbours 1 P at 1.60 Å, 1 Te at 1.92 Å
O ×2 at 0.9207 0.2959 0.4273; neighbours 1 P at 1.54 Å, 1 Te at 2.07 Å
O ×2 at 0.8222 0.9015 0.3603; neighbours 1 P at 1.51 Å, 1 Cu at 1.92 Å
Volume 148.5 Å³ per formula unit, formation energy -2166 kJ/mol